## Numbers of S neighbours of Y, 339 sites with S alone (computed, machine-learned potential)

| neighbours | share |
| --- | --- |
| 6 | 49% |
| 8 | 35% |
| 7 | 16% |
| other | 1% |

## Crystal structures of LiYS2 (±0.6 kcal/mol)

A) R-3m, 79.6 Å³ per formula unit, energy above the lowest 0.0 kcal/mol
   Li: 6 S at 2.70 Å
   Y: 6 S at 2.72 Å
   S: 3 Li at 2.70 Å, 3 Y at 2.72 Å

B) P4/mmm, 79.6 Å³ per formula unit, energy above the lowest 7.7 kcal/mol
   Li: 6 S at 2.64–2.75 Å
   Y: 6 S at 2.64–2.75 Å
   S: 2 Li at 2.64 Å, 4 Y at 2.75 Å
   S: 2 Y at 2.64 Å, 4 Li at 2.75 Å

C) I4_1/amd, 80.4 Å³ per formula unit, energy above the lowest 0.9 kcal/mol
   Li: 6 S at 2.70–2.81 Å
   Y: 6 S at 2.70 Å
   S: 3 Li at 2.70–2.81 Å, 3 Y at 2.70 Å